# Crystal structures (computed, from a machine-learned potential, ±0.05 eV/atom)

### Li2Co3SbO8
Space group P4_332 (No. 212), 56 atoms in the conventional cell
Cell: a = 8.126 Å
Li ×8 at 0.9959 0.9959 0.9959; neighbours 4 O at 1.88–1.95 Å
Co ×12 at 0.1188 0.1312 0.6250; neighbours 6 O at 1.89–1.95 Å
Sb ×4 at 0.1250 0.8750 0.3750; neighbours 6 O at 1.99 Å
O ×24 at 0.1081 0.1186 0.3889; neighbours 2 Co at 1.92–1.95 Å, 1 Li at 1.95 Å, 1 Sb at 1.99 Å
O ×8 at 0.1124 0.6124 0.8876; neighbours 1 Li at 1.88 Å, 3 Co at 1.89 Å
Volume 134.1 Å³ per formula unit, formation energy -1.689 eV/atom

### TlAlSe2
Space group C2/c (No. 15), 64 atoms in the conventional cell
Cell: a = 10.673 Å, b = 10.680 Å, c = 15.547 Å, β = 100.00 °
Al ×8 at 0.6458 0.0640 0.3401; neighbours 4 Se at 2.37 Å
Al ×8 at 0.6017 0.3110 0.1616; neighbours 4 Se at 2.37 Å
Tl ×8 at 0.2836 0.9394 0.3815; neighbours 6 Se at 3.34–3.43 Å
Tl ×8 at 0.4612 0.6892 0.1108; neighbours 7 Se at 3.30–3.76 Å
Se ×8 at 0.5444 0.1868 0.4349; neighbours 2 Al at 2.37 Å, 2 Tl at 3.30–3.39 Å
Se ×8 at 0.7588 0.1883 0.2521; neighbours 2 Al at 2.38 Å, 4 Tl at 3.34–3.36 Å
Se ×4 at 0.5000 0.9298 0.2500; neighbours 2 Al at 2.38 Å, 4 Tl at 3.34 Å
Se ×4 at 0.5000 0.4463 0.2500; neighbours 2 Al at 2.38 Å, 4 Tl at 3.35 Å
Se ×8 at 0.2060 0.9349 0.0682; neighbours 2 Al at 2.38 Å, 3 Tl at 3.31–3.76 Å
Volume 109.1 Å³ per formula unit, formation energy -0.863 eV/atom

### V2AlC
Space group P6_3/mmc (No. 194), 8 atoms in the conventional cell
Cell: a = 2.905 Å, c = 13.049 Å
Al ×2 at 0.3333 0.6667 0.2500; neighbours 6 V at 2.72 Å, 6 Al at 2.91 Å
V ×4 at 0.3333 0.6667 0.5859; neighbours 3 C at 2.02 Å, 3 Al at 2.72 Å, 9 V at 2.80–2.91 Å
C ×2 at 0.0000 0.0000 0.0000; neighbours 6 V at 2.02 Å
Volume 47.7 Å³ per formula unit, formation energy -0.535 eV/atom

### LiY2Si2
Space group P4/mbm (No. 127), 10 atoms in the conventional cell
Cell: a = 7.133 Å, c = 4.149 Å
Li ×2 at 0.0000 0.0000 0.0000; neighbours 4 Si at 2.85 Å, 8 Y at 3.34 Å
Y ×4 at 0.8211 0.6789 0.5000; neighbours 6 Si at 2.92–3.00 Å, 4 Li at 3.34 Å, 7 Y at 3.61–4.15 Å
Si ×4 at 0.6179 0.8821 0.0000; neighbours 1 Si at 2.38 Å, 2 Li at 2.85 Å, 6 Y at 2.92–3.00 Å
Volume 105.5 Å³ per formula unit, formation energy -0.705 eV/atom

### BaEuBiTiO6
Space group P1 (No. 1), 40 atoms in the conventional cell
Cell: a = 8.348 Å, b = 8.354 Å, c = 8.393 Å, α = 89.07 °, β = 87.28 °, γ = 89.59 °
Ba ×1 at 0.0085 0.9737 0.0022; neighbours 10 O at 2.61–3.50 Å
Ba ×1 at 0.4978 0.4935 0.5000; neighbours 12 O at 2.64–3.21 Å
Ba ×1 at 0.0257 0.4842 0.0035; neighbours 11 O at 2.58–3.60 Å
Ba ×1 at 0.5063 0.0412 0.9851; neighbours 9 O at 2.59–3.48 Å
Eu ×1 at 0.5582 0.9979 0.5010; neighbours 8 O at 2.31–3.29 Å
Eu ×1 at 0.0060 0.4888 0.4790; neighbours 8 O at 2.30–3.21 Å
Eu ×1 at 0.4969 0.5603 0.0023; neighbours 6 O at 2.30–2.46 Å
Eu ×1 at 0.9927 0.9125 0.5002; neighbours 8 O at 2.25–2.79 Å
Ti ×1 at 0.7646 0.2396 0.2622; neighbours 6 O at 1.82–2.25 Å
Ti ×1 at 0.2657 0.7461 0.2555; neighbours 6 O at 1.85–2.18 Å
Ti ×1 at 0.7429 0.7423 0.7475; neighbours 6 O at 1.81–2.19 Å
Ti ×1 at 0.2243 0.2243 0.7271; neighbours 6 O at 1.80–2.61 Å
Bi ×1 at 0.2644 0.7481 0.7413; neighbours 6 O at 2.11–2.78 Å
Bi ×1 at 0.7716 0.2722 0.7394; neighbours 5 O at 2.09–2.68 Å
Bi ×1 at 0.2512 0.2320 0.2692; neighbours 6 O at 2.10–2.75 Å
Bi ×1 at 0.7450 0.7347 0.2460; neighbours 6 O at 2.13–2.67 Å
O ×1 at 0.8097 0.0300 0.3411; neighbours 1 Ti at 1.90 Å, 2 Eu at 2.28–2.45 Å, 1 Bi at 2.67 Å, 1 Ba at 3.26 Å
O ×1 at 0.2032 0.9815 0.3207; neighbours 1 Ti at 2.11 Å, 1 Bi at 2.17 Å, 1 Eu at 2.33 Å, 1 Ba at 3.19 Å
O ×1 at 0.7631 0.9624 0.6755; neighbours 1 Ti at 1.93 Å, 2 Eu at 2.32–2.40 Å, 1 Bi at 2.65 Å, 2 Ba at 3.36–3.50 Å
O ×1 at 0.1175 0.0436 0.6905; neighbours 1 Ti at 1.80 Å, 1 Eu at 2.25 Å, 1 Ba at 2.78 Å, 1 Bi at 2.78 Å
O ×1 at 0.9974 0.3174 0.2678; neighbours 1 Ti at 2.06 Å, 1 Bi at 2.23 Å, 1 Eu at 2.30 Å, 1 Ba at 2.60 Å
O ×1 at 0.0073 0.3585 0.7262; neighbours 1 Bi at 2.10 Å, 1 Ti at 2.12 Å, 1 Eu at 2.33 Å, 1 Ba at 2.58 Å
O ×1 at 0.0418 0.7131 0.2425; neighbours 1 Ti at 1.90 Å, 1 Bi at 2.48 Å, 2 Eu at 2.71–2.76 Å, 2 Ba at 2.80–2.96 Å
O ×1 at 0.9562 0.7238 0.7765; neighbours 1 Ti at 1.81 Å, 1 Bi at 2.59 Å, 2 Eu at 2.79–3.21 Å, 2 Ba at 2.82–2.89 Å
O ×1 at 0.7869 0.1971 0.0505; neighbours 1 Ti at 1.82 Å, 3 Ba at 2.64–3.14 Å, 1 Bi at 2.68 Å
O ×1 at 0.6672 0.7756 0.9581; neighbours 1 Ti at 1.87 Å, 1 Eu at 2.31 Å, 1 Bi at 2.55 Å, 2 Ba at 2.59–3.34 Å
O ×1 at 0.2141 0.2044 0.9469; neighbours 1 Ti at 1.85 Å, 3 Ba at 2.61–2.84 Å, 1 Bi at 2.75 Å
O ×1 at 0.3182 0.7929 0.0436; neighbours 1 Ti at 1.85 Å, 1 Eu at 2.46 Å, 1 Bi at 2.63 Å, 3 Ba at 2.64–3.60 Å
O ×1 at 0.6938 0.4911 0.1966; neighbours 1 Bi at 2.13 Å, 1 Ti at 2.25 Å, 1 Eu at 2.43 Å, 2 Ba at 2.96–3.14 Å
O ×1 at 0.3214 0.5307 0.2210; neighbours 1 Ti at 1.88 Å, 1 Eu at 2.30 Å, 1 Bi at 2.59 Å, 2 Ba at 2.84–3.17 Å
O ×1 at 0.6799 0.5088 0.7891; neighbours 1 Ti at 2.04 Å, 1 Bi at 2.15 Å, 1 Eu at 2.34 Å, 2 Ba at 2.93–3.48 Å
O ×1 at 0.3114 0.5087 0.8109; neighbours 1 Bi at 2.11 Å, 1 Eu at 2.33 Å, 1 Ti at 2.61 Å, 2 Ba at 2.82–2.98 Å
O ×1 at 0.5425 0.1955 0.3012; neighbours 1 Ti at 1.90 Å, 1 Eu at 2.34 Å, 1 Bi at 2.48 Å, 2 Ba at 3.00–3.03 Å
O ×1 at 0.4405 0.1624 0.6919; neighbours 1 Ti at 1.89 Å, 1 Eu at 2.31 Å, 2 Ba at 2.72–3.21 Å
O ×1 at 0.4969 0.7960 0.3210; neighbours 1 Ti at 2.08 Å, 1 Bi at 2.20 Å, 1 Eu at 2.36 Å, 2 Ba at 2.92–3.46 Å
O ×1 at 0.5092 0.7768 0.6687; neighbours 1 Ti at 2.11 Å, 1 Bi at 2.12 Å, 1 Eu at 2.33 Å, 2 Ba at 2.78–3.48 Å
O ×1 at 0.7692 0.3296 0.4956; neighbours 1 Bi at 2.09 Å, 1 Ti at 2.11 Å, 2 Eu at 2.39–3.29 Å, 1 Ba at 2.64 Å
O ×1 at 0.8024 0.6908 0.4964; neighbours 1 Ti at 2.19 Å, 1 Bi at 2.20 Å, 3 Eu at 2.39–3.26 Å, 1 Ba at 3.04 Å
O ×1 at 0.2305 0.3222 0.5014; neighbours 1 Ti at 2.05 Å, 1 Bi at 2.10 Å, 1 Eu at 2.34 Å, 1 Ba at 2.66 Å
O ×1 at 0.1978 0.6956 0.5048; neighbours 1 Bi at 2.14 Å, 1 Ti at 2.18 Å, 2 Eu at 2.38–2.49 Å, 1 Ba at 3.01 Å
Volume 146.1 Å³ per formula unit, formation energy -2.780 eV/atom

### Ho2Re2Si2C
Space group C2/m (No. 12), 14 atoms in the conventional cell
Cell: a = 10.816 Å, b = 3.964 Å, c = 6.828 Å, β = 127.26 °
Ho ×4 at 0.5725 0.0000 0.2979; neighbours 2 C at 2.60 Å, 5 Si at 2.98–3.11 Å, 6 Re at 3.24–3.31 Å, 6 Ho at 3.36–3.96 Å
Re ×4 at 0.2087 0.0000 0.0936; neighbours 1 C at 1.94 Å, 3 Si at 2.44–2.46 Å, 2 Re at 2.78 Å, 6 Ho at 3.24–3.31 Å
Si ×4 at 0.6399 0.5000 0.6779; neighbours 3 Re at 2.44–2.46 Å, 1 Si at 2.48 Å, 5 Ho at 2.98–3.11 Å
C ×2 at 0.5000 0.5000 0.0000; neighbours 2 Re at 1.94 Å, 4 Ho at 2.60 Å
Volume 116.5 Å³ per formula unit, formation energy -0.649 eV/atom

### LiFeF4
Space group R3m (No. 160), 54 atoms in the conventional cell
Cell: a = 12.027 Å, c = 5.817 Å
Li ×9 at 0.2417 0.7583 0.4635; neighbours 5 F at 1.79–2.12 Å
Fe ×9 at 0.8277 0.1723 0.2583; neighbours 6 F at 1.79–2.06 Å
F ×18 at 0.9187 0.3545 0.3950; neighbours 2 Fe at 1.96–2.06 Å, 1 Li at 2.12 Å
F ×9 at 0.2108 0.4215 0.1768; neighbours 1 Li at 1.79 Å, 1 Fe at 1.79 Å
F ×9 at 0.7509 0.5017 0.0911; neighbours 2 Li at 1.85 Å, 1 Fe at 1.87 Å
Volume 81.0 Å³ per formula unit, formation energy -2.713 eV/atom

### NaTi2O3
Space group P-3m1 (No. 164), 6 atoms in the conventional cell
Cell: a = 3.033 Å, c = 7.697 Å
Na ×1 at 0.0000 0.0000 0.5000; neighbours 6 O at 2.36 Å
Ti ×2 at 0.3333 0.6667 0.1498; neighbours 6 O at 2.08–2.10 Å, 3 Ti at 2.90 Å
O ×2 at 0.3333 0.6667 0.7050; neighbours 3 Ti at 2.08 Å, 3 Na at 2.36 Å
O ×1 at 0.0000 0.0000 0.0000; neighbours 6 Ti at 2.10 Å
Volume 61.3 Å³ per formula unit, formation energy -2.674 eV/atom


# Crystal structure (±0.05 eV per atom)

Dy2AgIn
Space group Fm-3m (No. 225), 16 atoms in the conventional cell
Cell: a = 7.340 Å
Dy ×8 at 0.2500 0.7500 0.7500
In ×4 at 0.0000 0.5000 0.0000
Ag ×4 at 0.5000 0.0000 0.5000
Volume 98.9 Å³ per formula unit, formation energy -1.81 eV per formula unit
Same arrangement of atoms: BeTc2Si, NaEu2Tl, Pm2AuSn